Relaxed crystal structures (computed, ±5 kJ/mol per atom)

### Rb3Tb
Space group I4/mmm (No. 139), 8 atoms in the conventional cell
Cell: a = 6.316 Å, c = 12.773 Å
Rb ×4 at 0.5000 0.0000 0.7500; neighbours 8 Rb at 4.47–4.49 Å, 4 Tb at 4.49 Å
Rb ×2 at 0.5000 0.5000 0.0000; neighbours 4 Tb at 4.47 Å, 8 Rb at 4.49 Å
Tb ×2 at 0.5000 0.5000 0.5000; neighbours 12 Rb at 4.47–4.49 Å
Volume 254.8 Å³ per formula unit, formation energy 235 kJ/mol

### Rb3Tc
Space group Cm (No. 8), 8 atoms in the conventional cell
Cell: a = 9.396 Å, b = 9.412 Å, c = 6.653 Å, β = 134.83 °
Rb ×4 at 0.5002 0.7497 0.5002; neighbours 4 Tc at 4.07 Å, 10 Rb at 4.07–4.72 Å
Rb ×2 at 0.5000 0.0000 0.0004; neighbours 8 Rb at 4.07 Å
Tc ×2 at 0.0003 0.0000 0.9996; neighbours 8 Rb at 4.07 Å
Volume 208.6 Å³ per formula unit, formation energy 492 kJ/mol

### RbTe
Space group Pbam (No. 55), 8 atoms in the conventional cell
Cell: a = 5.784 Å, b = 11.014 Å, c = 4.777 Å
Rb ×4 at 0.1686 0.8653 0.5000; neighbours 6 Rb at 3.55–4.85 Å, 8 Te at 3.66–3.88 Å
Te ×4 at 0.6437 0.8968 0.0000; neighbours 1 Te at 2.82 Å, 8 Rb at 3.66–3.88 Å
Volume 76.1 Å³ per formula unit, formation energy -195 kJ/mol

### RbTe
Space group P-62m (No. 189), 12 atoms in the conventional cell
Cell: a = 9.814 Å, c = 6.591 Å
Rb ×3 at 0.6520 0.0000 0.0000; neighbours 6 Te at 3.69–3.72 Å, 6 Rb at 4.65 Å
Rb ×3 at 0.3180 0.0000 0.5000; neighbours 6 Te at 3.63–3.66 Å, 8 Rb at 4.65–5.41 Å
Te ×2 at 0.0000 0.0000 0.2110; neighbours 1 Te at 2.78 Å, 6 Rb at 3.66–3.69 Å
Te ×4 at 0.3333 0.6667 0.2878; neighbours 1 Te at 2.80 Å, 6 Rb at 3.63–3.72 Å
Volume 91.6 Å³ per formula unit, formation energy -193 kJ/mol

### Rb2Te
Space group Fm-3m (No. 225), 12 atoms in the conventional cell
Cell: a = 8.416 Å
Rb ×8 at 0.2500 0.2500 0.7500; neighbours 4 Te at 3.64 Å, 6 Rb at 4.21 Å
Te ×4 at 0.0000 0.5000 0.5000; neighbours 8 Rb at 3.64 Å
Volume 149.0 Å³ per formula unit, formation energy -340 kJ/mol

### RbYTe2
Space group P6_3/mmc (No. 194), 8 atoms in the conventional cell
Cell: a = 4.451 Å, c = 16.811 Å
Rb ×2 at 0.3333 0.6667 0.2500; neighbours 6 Te at 3.59 Å, 6 Rb at 4.45 Å, 6 Y at 4.93 Å
Y ×2 at 0.0000 0.0000 0.0000; neighbours 6 Te at 3.08 Å, 6 Y at 4.45 Å, 6 Rb at 4.93 Å
Te ×4 at 0.3333 0.6667 0.6011; neighbours 3 Y at 3.08 Å, 3 Rb at 3.59 Å
Volume 144.2 Å³ per formula unit, formation energy -637 kJ/mol